# Relaxed crystal structures (calculated, from a machine-learned potential, ±0.03 eV per atom)

### Na42Ca20Ta4Si15S21O144
Space group P1 (No. 1), 246 atoms in the conventional cell
Cell: a = 9.252 Å, b = 15.749 Å, c = 22.009 Å, α = 88.82 °, β = 89.64 °, γ = 89.37 °
Na: neighbours 4 to 9 O at 2.10–3.04 Å
Ca: neighbours 6 to 8 O at 2.17–3.11 Å
Ta: neighbours 6 O at 1.82–2.22 Å
Si: neighbours 4 O at 1.59–1.78 Å
S: neighbours 4 O at 1.44–1.54 Å
O: neighbours 0 to 1 Si at 1.59–1.78 Å, 0 to 2 Ca at 2.17–3.11 Å, 0 to 4 Na at 2.10–3.04 Å, 0 to 1 S at 1.44–1.54 Å, 0 to 1 Ta at 1.82–2.22 Å
Volume 3206.0 Å³ per formula unit, formation energy -620.16 eV per formula unit

---

### NaCaTa3Si3S3O24
Space group P1 (No. 1), 105 atoms in the conventional cell
Cell: a = 8.715 Å, b = 8.723 Å, c = 22.697 Å, α = 89.47 °, β = 89.73 °, γ = 60.38 °
Na: neighbours 4 to 7 O at 2.18–3.01 Å
Ca: neighbours 6 O at 2.15–2.46 Å
Ta: neighbours 6 O at 1.79–2.23 Å
Si: neighbours 4 O at 1.54–1.73 Å
S: neighbours 4 O at 1.43–1.51 Å
O: neighbours 0 to 1 Si at 1.54–1.73 Å, 0 to 1 Ta at 1.79–2.23 Å, 0 to 1 S at 1.43–1.51 Å, 0 to 1 Ca at 2.15–2.46 Å, 0 to 1 Na at 2.18–3.01 Å
Volume 500.0 Å³ per formula unit, formation energy -88.52 eV per formula unit

---

### Na18Ca20Ta4Si3S33O144
Space group P1 (No. 1), 222 atoms in the conventional cell
Cell: a = 8.899 Å, b = 15.416 Å, c = 22.974 Å, α = 89.84 °, β = 89.88 °, γ = 88.99 °
Na: neighbours 4 to 8 O at 2.21–3.02 Å
Ca: neighbours 6 to 8 O at 2.17–3.05 Å
Ta: neighbours 6 O at 1.79–2.10 Å
Si: neighbours 4 O at 1.57–1.75 Å
S: neighbours 4 O at 1.43–1.56 Å
O: neighbours 0 to 1 S at 1.43–1.56 Å, 0 to 2 Ca at 2.17–3.05 Å, 0 to 3 Na at 2.21–3.02 Å, 0 to 1 Ta at 1.79–2.10 Å, 0 to 1 Si at 1.57–1.75 Å
Volume 3151.1 Å³ per formula unit, formation energy -512.74 eV per formula unit

---

### Na18Ca16Ta8Si9S27O144
Space group P1 (No. 1), 222 atoms in the conventional cell
Cell: a = 8.903 Å, b = 15.271 Å, c = 22.839 Å, α = 90.64 °, β = 90.09 °, γ = 90.21 °
Na: neighbours 4 to 8 O at 2.18–3.05 Å
Ca: neighbours 6 to 8 O at 2.16–3.10 Å
Ta: neighbours 6 O at 1.82–2.14 Å
Si: neighbours 4 O at 1.56–1.74 Å
S: neighbours 4 O at 1.43–1.56 Å
O: neighbours 0 to 1 Si at 1.56–1.74 Å, 0 to 2 Ca at 2.16–3.10 Å, 0 to 3 Na at 2.18–3.05 Å, 0 to 1 S at 1.43–1.56 Å, 0 to 1 Ta at 1.82–2.14 Å
Volume 3104.7 Å³ per formula unit, formation energy -528.80 eV per formula unit

---

### Na30Ca4Ta20Si33S3O144
Space group P1 (No. 1), 234 atoms in the conventional cell
Cell: a = 8.908 Å, b = 15.499 Å, c = 22.242 Å, α = 89.86 °, β = 89.94 °, γ = 89.98 °
Na: neighbours 5 to 8 O at 2.23–3.04 Å
Ca: neighbours 6 O at 2.14–2.44 Å
Ta: neighbours 6 O at 1.84–2.31 Å
Si: neighbours 4 O at 1.56–1.71 Å
S: neighbours 4 O at 1.44–1.50 Å
O: neighbours 0 to 1 S at 1.44–1.50 Å, 0 to 1 Ta at 1.84–2.31 Å, 0 to 4 Na at 2.23–3.04 Å, 0 to 1 Si at 1.56–1.71 Å, 0 to 1 Ca at 2.14–2.44 Å
Volume 3070.8 Å³ per formula unit, formation energy -677.21 eV per formula unit

---

### Na30Ca20Ta4Si9S27O144
Space group P1 (No. 1), 234 atoms in the conventional cell
Cell: a = 9.090 Å, b = 15.702 Å, c = 22.499 Å, α = 88.43 °, β = 89.94 °, γ = 89.77 °
Na: neighbours 5 to 8 O at 2.20–3.05 Å
Ca: neighbours 6 to 8 O at 2.17–3.15 Å
Ta: neighbours 6 O at 1.83–2.13 Å
Si: neighbours 4 O at 1.58–1.81 Å
S: neighbours 4 O at 1.44–1.54 Å
O: neighbours 0 to 1 Si at 1.58–1.81 Å, 0 to 3 Na at 2.20–3.05 Å, 0 to 2 Ca at 2.17–3.15 Å, 0 to 1 S at 1.44–1.54 Å, 0 to 1 Ta at 1.83–2.13 Å
Volume 3210.2 Å³ per formula unit, formation energy -566.73 eV per formula unit


# Relaxed crystal structures (±0.03 eV/atom)

Na30Ca8Ta16Si27S9O144
Space group P1 (No. 1), 234 atoms in the conventional cell
Cell: a = 8.919 Å, b = 15.510 Å, c = 22.262 Å, α = 89.51 °, β = 89.84 °, γ = 89.93 °
Na: neighbours 5 to 8 O at 2.14–3.04 Å
Ca: neighbours 6 O at 2.12–2.47 Å
Ta: neighbours 6 O at 1.85–2.24 Å
Si: neighbours 4 O at 1.54–1.73 Å
S: neighbours 4 O at 1.43–1.51 Å
O: neighbours 0 to 1 S at 1.43–1.51 Å, 0 to 1 Ca at 2.12–2.47 Å, 0 to 3 Na at 2.14–3.04 Å, 0 to 1 Si at 1.54–1.73 Å, 0 to 1 Ta at 1.85–2.24 Å
Volume 3079.3 Å³ per formula unit, formation energy -2.734 eV/atom

---

Na42Ca8Ta16Si33S3O144
Space group P1 (No. 1), 246 atoms in the conventional cell
Cell: a = 9.033 Å, b = 15.694 Å, c = 22.038 Å, α = 89.97 °, β = 89.60 °, γ = 89.76 °
Na: neighbours 4 to 8 O at 2.18–3.05 Å
Ca: neighbours 6 O at 2.14–2.52 Å
Ta: neighbours 6 O at 1.86–2.29 Å
Si: neighbours 4 O at 1.56–1.71 Å
S: neighbours 4 O at 1.43–1.50 Å
O: neighbours 0 to 1 S at 1.43–1.50 Å, 0 to 1 Ta at 1.86–2.29 Å, 0 to 4 Na at 2.18–3.05 Å, 0 to 1 Si at 1.56–1.71 Å, 0 to 1 Ca at 2.14–2.52 Å
Volume 3124.0 Å³ per formula unit, formation energy -2.843 eV/atom

---

Na8Ca2Ta2Si5SO24
Space group P1 (No. 1), 126 atoms in the conventional cell
Cell: a = 9.095 Å, b = 9.134 Å, c = 22.185 Å, α = 89.54 °, β = 89.96 °, γ = 60.17 °
Na: neighbours 5 to 9 O at 2.21–3.02 Å
Ca: neighbours 6 to 7 O at 2.12–2.80 Å
Ta: neighbours 6 O at 1.85–2.34 Å
Si: neighbours 4 O at 1.56–1.73 Å
S: neighbours 4 O at 1.44–1.50 Å
O: neighbours 0 to 1 Si at 1.56–1.73 Å, 0 to 2 Ca at 2.12–2.80 Å, 0 to 3 Na at 2.21–3.02 Å, 0 to 1 Ta at 1.85–2.34 Å, 0 to 1 S at 1.44–1.50 Å
Volume 532.9 Å³ per formula unit, formation energy -2.755 eV/atom

---

Na9Ca5TaSi3S6O36
Space group Cc (No. 9), 240 atoms in the conventional cell
Cell: a = 15.753 Å, b = 9.211 Å, c = 22.737 Å, β = 90.77 °
Na ×4; neighbours 6 O at 2.26–2.70 Å
Na ×4; neighbours 7 O at 2.27–2.89 Å
Na ×4; neighbours 6 O at 2.30–2.76 Å
Na ×4; neighbours 7 O at 2.25–2.81 Å
Na ×4; neighbours 7 O at 2.32–2.94 Å
Na ×4; neighbours 7 O at 2.24–2.70 Å
Na ×4; neighbours 5 O at 2.27–2.98 Å
Na ×4; neighbours 5 O at 2.35–2.71 Å
Na ×4; neighbours 8 O at 2.27–3.01 Å
Ca ×4; neighbours 6 O at 2.27–2.53 Å
Ca ×4; neighbours 7 O at 2.16–2.71 Å
Ca ×4; neighbours 7 O at 2.21–2.99 Å
Ca ×4; neighbours 6 O at 2.27–2.41 Å
Ca ×4; neighbours 6 O at 2.18–2.44 Å
Ta ×4; neighbours 6 O at 1.84–2.15 Å
Si ×4; neighbours 4 O at 1.61–1.69 Å
Si ×4; neighbours 4 O at 1.60–1.72 Å
Si ×4; neighbours 4 O at 1.60–1.71 Å
S ×4; neighbours 4 O at 1.44–1.52 Å
S ×4; neighbours 4 O at 1.45–1.48 Å
S ×4; neighbours 4 O at 1.47 Å
S ×4; neighbours 4 O at 1.46–1.49 Å
S ×4; neighbours 4 O at 1.45–1.50 Å
S ×4; neighbours 4 O at 1.45–1.53 Å
O ×4; neighbours 1 Si at 1.61 Å, 3 Na at 2.24–2.88 Å, 1 Ca at 2.31 Å
O ×4; neighbours 1 Si at 1.60 Å, 1 Ca at 2.30 Å, 2 Na at 2.30–2.32 Å
O ×4; neighbours 1 S at 1.44 Å, 1 Ca at 2.34 Å
O ×4; neighbours 1 Si at 1.61 Å, 1 Ca at 2.16 Å, 2 Na at 2.45–2.62 Å
O ×4; neighbours 1 S at 1.47 Å, 2 Na at 2.48–2.51 Å, 1 Ca at 2.53 Å
O ×4; neighbours 1 Si at 1.61 Å, 2 Na at 2.26 Å, 1 Ca at 2.30 Å
O ×4; neighbours 1 S at 1.47 Å, 1 Ca at 2.29 Å, 2 Na at 2.37–2.91 Å
O ×4; neighbours 1 S at 1.48 Å, 1 Ca at 2.38 Å, 2 Na at 2.53–2.69 Å
O ×4; neighbours 1 S at 1.49 Å, 2 Na at 2.40–2.77 Å, 2 Ca at 2.48–2.71 Å
O ×4; neighbours 1 S at 1.45 Å, 1 Ca at 2.32 Å
O ×4; neighbours 1 S at 1.48 Å, 2 Ca at 2.34–2.99 Å, 1 Na at 3.01 Å
O ×4; neighbours 1 S at 1.47 Å, 1 Ca at 2.35 Å, 1 Na at 2.40 Å
O ×4; neighbours 1 S at 1.45 Å, 1 Ca at 2.32 Å
O ×4; neighbours 1 Si at 1.60 Å, 1 Ca at 2.18 Å, 1 Na at 2.25 Å
O ×4; neighbours 1 S at 1.46 Å, 1 Ca at 2.30 Å
O ×4; neighbours 1 S at 1.50 Å, 1 Ta at 2.15 Å, 1 Na at 2.76 Å
O ×4; neighbours 1 S at 1.53 Å, 1 Ta at 2.03 Å, 1 Na at 2.70 Å
O ×4; neighbours 1 Si at 1.71 Å, 1 Ta at 1.87 Å, 1 Na at 2.94 Å
O ×4; neighbours 1 S at 1.47 Å, 3 Na at 2.36–2.98 Å, 1 Ca at 2.40 Å
O ×4; neighbours 1 S at 1.45 Å, 1 Na at 2.43 Å, 1 Ca at 2.53 Å
O ×4; neighbours 1 Si at 1.60 Å, 1 Ca at 2.27 Å, 2 Na at 2.27–2.39 Å
O ×4; neighbours 1 S at 1.47 Å, 2 Na at 2.38 Å, 1 Ca at 2.40 Å
O ×4; neighbours 1 S at 1.48 Å, 1 Ca at 2.50 Å, 3 Na at 2.52–2.81 Å
O ×4; neighbours 1 S at 1.47 Å, 2 Na at 2.47–3.00 Å, 1 Ca at 2.51 Å
O ×4; neighbours 1 Si at 1.61 Å, 1 Ca at 2.21 Å, 3 Na at 2.26–2.89 Å
O ×4; neighbours 1 S at 1.46 Å, 1 Na at 2.33 Å, 1 Ca at 2.38 Å
O ×4; neighbours 1 Si at 1.61 Å, 2 Na at 2.27–2.50 Å, 1 Ca at 2.28 Å
O ×4; neighbours 1 S at 1.46 Å, 1 Ca at 2.29 Å, 1 Na at 2.41 Å
O ×4; neighbours 1 Si at 1.63 Å, 1 Ca at 2.27 Å, 3 Na at 2.34–2.49 Å
O ×4; neighbours 1 S at 1.46 Å, 1 Ca at 2.41 Å, 2 Na at 2.70 Å
O ×4; neighbours 1 S at 1.48 Å, 2 Na at 2.32–2.64 Å, 1 Ca at 2.35 Å
O ×4; neighbours 1 S at 1.46 Å, 1 Na at 2.37 Å, 1 Ca at 2.38 Å
O ×4; neighbours 1 S at 1.48 Å, 1 Ca at 2.44 Å, 2 Na at 2.45–2.54 Å
O ×4; neighbours 1 Si at 1.69 Å, 1 Ta at 1.95 Å, 2 Na at 2.35–2.54 Å
O ×4; neighbours 1 Si at 1.72 Å, 1 Ta at 1.84 Å, 2 Na at 2.70–2.87 Å
O ×4; neighbours 1 S at 1.52 Å, 1 Ta at 2.08 Å, 1 Na at 2.56 Å
Volume 824.7 Å³ per formula unit, formation energy -2.472 eV/atom